Crystal structure (computed, machine-learned potential, ±0.05 eV/atom)

### DyErTl2
Space group Fm-3m (No. 225), 16 atoms in the conventional cell
Cell: a = 7.471 Å
Dy ×4 at 0.5000 0.0000 0.0000; neighbours 8 Tl at 3.23 Å, 6 Er at 3.74 Å
Er ×4 at 0.0000 0.5000 0.5000; neighbours 8 Tl at 3.23 Å, 6 Dy at 3.74 Å
Tl ×8 at 0.7500 0.7500 0.7500; neighbours 4 Dy at 3.23 Å, 4 Er at 3.23 Å
Volume 104.2 Å³ per formula unit, formation energy -0.507 eV/atom